# Crystal structure (computed, ±3 kJ/mol per atom)

DyBr2
Space group P4_2/mnm (No. 136), 6 atoms in the conventional cell
Cell: a = 6.890 Å, c = 4.492 Å
Dy ×2 at 0.5000 0.5000 0.0000
Br ×4 at 0.8025 0.8025 0.0000
Volume 106.6 Å³ per formula unit, formation energy -554 kJ/mol
Same arrangement of atoms: HoCl2, SmCl2, CeSe2, RhCl2